## Crystal structure (calculated, ±0.05 eV/atom)

### Sr3In4Pb
Space group Cmcm (No. 63), 32 atoms in the conventional cell
Cell: a = 5.023 Å, b = 11.761 Å, c = 16.409 Å
Sr ×8 at 0.0000 0.4097 0.8912; neighbours 9 In at 3.46–3.68 Å, 2 Pb at 3.50 Å, 5 Sr at 3.96–4.63 Å
Sr ×4 at 0.5000 0.3628 0.2500; neighbours 3 Pb at 3.42–3.52 Å, 6 In at 3.54–3.65 Å, 6 Sr at 3.96–4.34 Å
In ×8 at 0.0000 0.2927 0.4031; neighbours 3 In at 2.92–3.01 Å, 1 Pb at 3.00 Å, 6 Sr at 3.47–3.65 Å
In ×8 at 0.0000 0.1143 0.9650; neighbours 4 In at 2.92–3.01 Å, 6 Sr at 3.46–3.68 Å
Pb ×4 at 0.0000 0.1533 0.2500; neighbours 2 In at 3.00 Å, 7 Sr at 3.42–3.52 Å
Volume 242.3 Å³ per formula unit, formation energy -0.584 eV/atom